Relaxed crystal structures (calculated, from a machine-learned potential, ±0.05 eV/atom)

Cu3Sn
Space group P6_3/mmc (No. 194), 8 atoms in the conventional cell
Cell: a = 5.493 Å, c = 4.284 Å
Cu ×6 at 0.1574 0.8426 0.7500; neighbours 8 Cu at 2.59–2.90 Å, 4 Sn at 2.72–2.75 Å
Sn ×2 at 0.3333 0.6667 0.2500; neighbours 12 Cu at 2.72–2.75 Å
Volume 56.0 Å³ per formula unit, formation energy -0.078 eV/atom
Same arrangement of atoms: Mg3In, LiHg3, LiMg3, MgZn3

Ta7P16O56
Space group P-1 (No. 2), 79 atoms in the conventional cell
Cell: a = 11.435 Å, b = 11.455 Å, c = 11.477 Å, α = 90.25 °, β = 119.66 °, γ = 119.45 °
Ta ×1 at 0.0000 0.0000 0.5000; neighbours 6 O at 1.95–2.08 Å
Ta ×1 at 0.5000 0.5000 0.5000; neighbours 6 O at 1.95–2.08 Å
Ta ×1 at 0.5000 0.0000 0.0000; neighbours 6 O at 1.91–1.99 Å
Ta ×1 at 0.5000 0.0000 0.5000; neighbours 6 O at 1.92–1.97 Å
Ta ×1 at 0.0000 0.5000 0.5000; neighbours 6 O at 1.97–2.07 Å
Ta ×1 at 0.5000 0.5000 0.0000; neighbours 6 O at 1.92–2.00 Å
Ta ×1 at 0.0000 0.5000 0.0000; neighbours 6 O at 1.92–1.98 Å
P ×2 at 0.8934 0.2048 0.3053; neighbours 4 O at 1.49–1.56 Å
P ×2 at 0.4035 0.0943 0.2029; neighbours 4 O at 1.44–1.61 Å
P ×2 at 0.0940 0.2165 0.7908; neighbours 4 O at 1.44–1.63 Å
P ×2 at 0.3882 0.5986 0.7011; neighbours 4 O at 1.49–1.58 Å
P ×2 at 0.8812 0.3175 0.6833; neighbours 4 O at 1.50–1.55 Å
P ×2 at 0.4013 0.1972 0.6027; neighbours 4 O at 1.49–1.60 Å
P ×2 at 0.1004 0.3046 0.2011; neighbours 4 O at 1.44–1.63 Å
P ×2 at 0.3803 0.6932 0.0794; neighbours 4 O at 1.50–1.56 Å
O ×2 at 0.9861 0.3054 0.2463; neighbours 2 P at 1.56–1.63 Å
O ×2 at 0.7157 0.0952 0.1803; neighbours 1 P at 1.53 Å, 1 Ta at 1.96 Å
O ×2 at 0.9779 0.1394 0.3898; neighbours 1 P at 1.49 Å, 1 Ta at 2.08 Å
O ×2 at 0.4055 0.0178 0.0917; neighbours 1 P at 1.56 Å, 1 Ta at 1.91 Å
O ×2 at 0.0535 0.1220 0.6622; neighbours 1 P at 1.54 Å, 1 Ta at 1.95 Å
O ×2 at 0.4477 0.5794 0.6172; neighbours 1 P at 1.49 Å, 1 Ta at 2.08 Å
O ×2 at 0.8903 0.3017 0.3933; neighbours 1 P at 1.52 Å, 1 Ta at 1.97 Å
O ×2 at 0.4745 0.5838 0.8486; neighbours 1 P at 1.54 Å, 1 Ta at 1.95 Å
O ×2 at 0.4511 0.0263 0.3206; neighbours 1 P at 1.56 Å, 1 Ta at 1.92 Å
O ×2 at 0.0306 0.1522 0.8716; neighbours 1 P at 1.44 Å
O ×2 at 0.2665 0.1026 0.1564; neighbours 1 P at 1.44 Å
O ×2 at 0.2817 0.3336 0.8740; neighbours 1 P at 1.56 Å, 1 Ta at 1.92 Å
O ×2 at 0.2064 0.5034 0.6318; neighbours 1 P at 1.51 Å, 1 Ta at 2.06 Å
O ×2 at 0.5733 0.2477 0.2716; neighbours 2 P at 1.58–1.61 Å
O ×2 at 0.0280 0.3121 0.7198; neighbours 2 P at 1.55–1.63 Å
O ×2 at 0.7244 0.1699 0.5942; neighbours 1 P at 1.52 Å, 1 Ta at 1.97 Å
O ×2 at 0.8858 0.4213 0.6032; neighbours 1 P at 1.50 Å, 1 Ta at 2.07 Å
O ×2 at 0.4288 0.1183 0.5224; neighbours 1 P at 1.52 Å, 1 Ta at 1.96 Å
O ×2 at 0.4219 0.5903 0.0653; neighbours 1 P at 1.50 Å, 1 Ta at 2.00 Å
O ×2 at 0.0450 0.1616 0.1445; neighbours 1 P at 1.44 Å
O ×2 at 0.8982 0.3658 0.8182; neighbours 1 P at 1.53 Å, 1 Ta at 1.97 Å
O ×2 at 0.4228 0.3289 0.5699; neighbours 1 P at 1.49 Å, 1 Ta at 2.07 Å
O ×2 at 0.0830 0.3962 0.1001; neighbours 1 P at 1.57 Å, 1 Ta at 1.92 Å
O ×2 at 0.4502 0.8139 0.0283; neighbours 1 P at 1.51 Å, 1 Ta at 1.99 Å
O ×2 at 0.1974 0.6192 0.0001; neighbours 1 P at 1.51 Å, 1 Ta at 1.98 Å
O ×2 at 0.2482 0.0996 0.5942; neighbours 1 P at 1.49 Å, 1 Ta at 2.07 Å
O ×2 at 0.2758 0.4092 0.3349; neighbours 1 P at 1.55 Å, 1 Ta at 1.95 Å
O ×2 at 0.4484 0.7545 0.2368; neighbours 2 P at 1.56–1.60 Å
Volume 1074.9 Å³ per formula unit, formation energy -2.560 eV/atom

MgSc2Se4
Space group Pnma (No. 62), 28 atoms in the conventional cell
Cell: a = 12.584 Å, b = 3.780 Å, c = 13.091 Å
Mg ×4 at 0.6219 0.7500 0.0714; neighbours 7 Se at 2.70–3.18 Å
Sc ×4 at 0.6099 0.2500 0.4254; neighbours 6 Se at 2.67–2.75 Å
Sc ×4 at 0.6489 0.2500 0.8000; neighbours 6 Se at 2.65–2.76 Å
Se ×4 at 0.5246 0.7500 0.8848; neighbours 2 Sc at 2.69 Å, 3 Mg at 2.70–2.73 Å
Se ×4 at 0.5315 0.2500 0.6215; neighbours 4 Sc at 2.67–2.76 Å
Se ×4 at 0.7150 0.2500 0.2449; neighbours 3 Sc at 2.65–2.71 Å, 2 Mg at 3.18 Å
Se ×4 at 0.7497 0.7500 0.4832; neighbours 3 Sc at 2.69–2.72 Å, 2 Mg at 2.74 Å
Volume 155.7 Å³ per formula unit, formation energy -1.779 eV/atom

---

Relaxed crystal structure (±0.03 eV/atom)

### Rb2KAlCl6
Space group Fm-3m (No. 225), 40 atoms in the conventional cell
Cell: a = 10.399 Å
K ×4 at 0.0000 0.0000 0.5000; neighbours 6 Cl at 2.89 Å
Rb ×8 at 0.2500 0.2500 0.7500; neighbours 12 Cl at 3.69 Å
Al ×4 at 0.5000 0.5000 0.0000; neighbours 6 Cl at 2.31 Å
Cl ×24 at 0.7220 0.0000 0.5000; neighbours 1 Al at 2.31 Å, 1 K at 2.89 Å, 4 Rb at 3.69 Å
Volume 281.2 Å³ per formula unit, formation energy -2.129 eV/atom
Same arrangement of atoms: Sr2NdBiO6, Ba2SmSeO6, Sr2CaWO6, Ba2BiWO6